Relaxed crystal structures (computed, machine-learned potential, ±1.2 kcal/mol per atom)

### MgV5H20NO22
Space group P1 (No. 1), 98 atoms in the conventional cell
Cell: a = 9.522 Å, b = 9.804 Å, c = 11.843 Å, α = 113.42 °, β = 105.25 °, γ = 91.86 °
Mg: neighbours 5 O at 1.98–2.08 Å
V: neighbours 5 to 6 O at 1.58–2.56 Å
H: neighbours 0 to 1 O at 0.96–1.02 Å, 0 to 1 N at 1.02 Å
N: neighbours 2 H at 1.02 Å, 1 O at 1.42 Å
O: neighbours 0 to 2 H at 0.96–1.02 Å, 0 to 5 V at 1.58–2.56 Å, 0 to 1 Mg at 1.98–2.08 Å, 0 to 1 O at 1.46 Å, 0 to 1 N at 1.42 Å
Volume 483.5 Å³ per formula unit, formation energy -1605 kcal/mol

### AgYW2O8
Space group P2/c (No. 13), 24 atoms in the conventional cell
Cell: a = 5.191 Å, b = 5.708 Å, c = 10.987 Å, β = 112.62 °
Y ×2; neighbours 8 O at 2.23–2.60 Å
Ag ×2; neighbours 6 O at 2.33–2.59 Å
W ×4; neighbours 6 O at 1.76–2.21 Å
O ×4; neighbours 1 W at 1.76 Å, 1 Ag at 2.33 Å, 1 Y at 2.42 Å
O ×4; neighbours 2 W at 1.90–2.21 Å, 1 Ag at 2.34 Å, 1 Y at 2.60 Å
O ×4; neighbours 1 W at 1.78 Å, 1 Y at 2.26 Å, 1 Ag at 2.59 Å
O ×4; neighbours 2 W at 1.93–2.15 Å, 1 Y at 2.23 Å
Volume 150.3 Å³ per formula unit, formation energy -669 kcal/mol

### SrCuH3ClO3
Space group Pmn2_1 (No. 31), 54 atoms in the conventional cell
Cell: a = 16.059 Å, b = 6.442 Å, c = 6.510 Å
Sr ×2; neighbours 7 O at 2.50–2.65 Å, 1 Cl at 3.82 Å
Sr ×4; neighbours 4 O at 2.50–2.60 Å, 3 Cl at 2.98–3.01 Å
Cu ×2; neighbours 4 O at 1.93–1.95 Å
Cu ×4; neighbours 4 O at 1.94–1.96 Å
H ×4; neighbours 1 O at 0.97 Å
H ×2; neighbours 1 O at 0.97 Å
H ×4; neighbours 1 O at 0.97 Å
H ×4; neighbours 1 O at 0.97 Å
H ×4; neighbours 1 O at 0.97 Å
Cl ×2; neighbours 3 Sr at 2.98–3.82 Å
Cl ×4; neighbours 2 Sr at 2.98–3.01 Å
O ×4; neighbours 1 H at 0.97 Å, 2 Cu at 1.95 Å, 1 Sr at 2.54 Å
O ×2; neighbours 1 H at 0.97 Å, 2 Cu at 1.95 Å, 1 Sr at 2.65 Å
O ×4; neighbours 1 H at 0.97 Å, 1 Cu at 1.95 Å, 2 Sr at 2.51–2.54 Å
O ×4; neighbours 1 H at 0.97 Å, 1 Cu at 1.93 Å, 2 Sr at 2.50 Å
O ×4; neighbours 1 H at 0.97 Å, 1 Cu at 1.94 Å, 2 Sr at 2.56–2.60 Å
Volume 112.2 Å³ per formula unit, formation energy -341 kcal/mol

### HoAgSn
Space group P6_3mc (No. 186), 6 atoms in the conventional cell
Cell: a = 4.645 Å, c = 7.294 Å
Ho ×2; neighbours 6 Ag at 3.02–3.50 Å, 6 Sn at 3.12–3.38 Å, 8 Ho at 3.65–4.64 Å
Ag ×2; neighbours 4 Sn at 2.76–2.99 Å, 6 Ho at 3.02–3.50 Å
Sn ×2; neighbours 4 Ag at 2.76–2.99 Å, 6 Ho at 3.12–3.38 Å
Volume 68.1 Å³ per formula unit, formation energy -48 kcal/mol
Same arrangement of atoms: TbAgPb, LuCuPb, DyAgSn, TbAuSn

### Rb2CuTaSe4
Space group Fddd (No. 70), 64 atoms in the conventional cell
Cell: a = 5.745 Å, b = 13.778 Å, c = 24.289 Å
Rb ×16; neighbours 8 Se at 3.51–3.71 Å
Ta ×8; neighbours 4 Se at 2.40 Å
Cu ×8; neighbours 4 Se at 2.46 Å
Se ×32; neighbours 1 Ta at 2.40 Å, 1 Cu at 2.46 Å, 4 Rb at 3.51–3.71 Å
Volume 240.3 Å³ per formula unit, formation energy -204 kcal/mol

### Li2SnO6
Space group P2_1/c (No. 14), 18 atoms in the conventional cell
Cell: a = 3.700 Å, b = 5.627 Å, c = 10.244 Å, β = 108.94 °
Li ×4; neighbours 5 O at 1.97–2.19 Å
Sn ×2; neighbours 6 O at 2.04–2.08 Å
O ×4; neighbours 2 Li at 2.05–2.19 Å, 1 Sn at 2.08 Å
O ×4; neighbours 2 Li at 1.97–2.09 Å, 1 Sn at 2.04 Å
O ×4; neighbours 1 Li at 2.01 Å, 1 Sn at 2.08 Å
Volume 100.9 Å³ per formula unit, formation energy -118 kcal/mol

### Ba8CuY4W3O24
Space group I4/mmm (No. 139), 80 atoms in the conventional cell
Cell: a = 8.336 Å, c = 16.976 Å
Ba ×16; neighbours 12 O at 2.75–3.16 Å
Y ×4; neighbours 6 O at 2.14–2.30 Å
Y ×4; neighbours 6 O at 2.09–2.26 Å
Cu ×2; neighbours 6 O at 2.03–2.28 Å
W ×4; neighbours 6 O at 1.91–1.95 Å
W ×2; neighbours 6 O at 1.89–1.93 Å
O ×8; neighbours 1 Cu at 2.03 Å, 1 Y at 2.14 Å, 4 Ba at 2.79 Å
O ×16; neighbours 1 W at 1.91 Å, 1 Y at 2.26 Å, 4 Ba at 3.03–3.11 Å
O ×8; neighbours 1 W at 1.93 Å, 1 Y at 2.24 Å, 4 Ba at 3.02 Å
O ×8; neighbours 1 W at 1.95 Å, 1 Y at 2.30 Å, 4 Ba at 2.97 Å
O ×4; neighbours 1 W at 1.89 Å, 1 Y at 2.22 Å, 4 Ba at 3.16 Å
O ×4; neighbours 1 Y at 2.09 Å, 1 Cu at 2.28 Å, 4 Ba at 2.75 Å
Volume 589.9 Å³ per formula unit, formation energy -2871 kcal/mol

### MgCu2O4F2
Space group P1 (No. 1), 9 atoms in the conventional cell
Cell: a = 3.613 Å, b = 5.381 Å, c = 6.063 Å, α = 108.95 °, β = 98.61 °, γ = 102.43 °
Mg ×1; neighbours 4 O at 1.98–2.02 Å, 2 F at 1.99–2.16 Å
Cu ×1; neighbours 3 O at 1.89–1.93 Å, 1 F at 2.03 Å
Cu ×1; neighbours 2 O at 1.89–1.94 Å, 2 F at 1.90–2.01 Å
O ×1; neighbours 1 O at 1.48 Å, 1 Cu at 1.89 Å, 2 Mg at 1.98–2.02 Å
O ×1; neighbours 1 O at 1.48 Å, 1 Cu at 1.89 Å, 1 Mg at 2.02 Å
O ×1; neighbours 1 O at 1.47 Å, 2 Cu at 1.91–1.93 Å
O ×1; neighbours 1 O at 1.47 Å, 1 Cu at 1.94 Å, 1 Mg at 2.02 Å
F ×1; neighbours 2 Cu at 2.01 Å, 1 Mg at 2.16 Å
F ×1; neighbours 1 Cu at 1.90 Å, 1 Mg at 1.99 Å
Volume 105.8 Å³ per formula unit, formation energy -265 kcal/mol

---

Relaxed crystal structures (±0.05 eV per atom)

Tl2GeF6
Space group P-3m1 (No. 164), 9 atoms in the conventional cell
Cell: a = 5.821 Å, c = 4.804 Å
Tl ×2 at 0.3333 0.6667 0.8031
Ge ×1 at 0.0000 0.0000 0.5000
F ×6 at 0.8530 0.1470 0.7107
Volume 141.0 Å³ per formula unit, formation energy −21.49 eV per formula unit

Cs2RbAuCl6
Space group Fm-3m (No. 225), 40 atoms in the conventional cell
Cell: a = 10.942 Å
Cs ×8 at 0.2500 0.7500 0.7500
Rb ×4 at 0.0000 0.0000 0.0000
Au ×4 at 0.5000 0.5000 0.5000
Cl ×24 at 0.7244 0.0000 0.0000
Volume 327.5 Å³ per formula unit, formation energy −14.26 eV per formula unit
Same arrangement of atoms: Ca2LaSbO6, Eu2FeWO6, RbK2GaBr6, K2NaIrF6

Na2NiCPO7
Space group P1 (No. 1), 48 atoms in the conventional cell
Cell: a = 4.992 Å, b = 8.707 Å, c = 12.972 Å, α = 89.38 °, β = 89.94 °, γ = 88.53 °
Na ×1 at 0.2397 0.2505 0.9937
Na ×1 at 0.2439 0.2537 0.7590
Na ×1 at 0.2469 0.2553 0.4888
Na ×1 at 0.2417 0.2631 0.2600
Na ×1 at 0.7598 0.7454 0.7396
Na ×1 at 0.7593 0.7544 0.5023
Na ×1 at 0.7578 0.7371 0.0147
Na ×1 at 0.2151 0.9139 0.1495
Ni ×1 at 0.7870 0.3498 0.6226
Ni ×1 at 0.7723 0.3497 0.1254
Ni ×1 at 0.2198 0.6514 0.8756
Ni ×1 at 0.2112 0.6588 0.3701
P ×1 at 0.7118 0.4209 0.8797
P ×1 at 0.7124 0.4290 0.3706
P ×1 at 0.2837 0.5803 0.6236
P ×1 at 0.2939 0.5772 0.1239
C ×1 at 0.7189 0.0842 0.6246
C ×1 at 0.7103 0.0725 0.1267
C ×1 at 0.2868 0.9229 0.3739
C ×1 at 0.2881 0.9184 0.8737
O ×1 at 0.3054 0.0586 0.8763
O ×1 at 0.3198 0.0627 0.3732
O ×1 at 0.9499 0.1518 0.6244
O ×1 at 0.9320 0.1513 0.1286
O ×1 at 0.5279 0.1896 0.6248
O ×1 at 0.4947 0.1551 0.1285
O ×1 at 0.7888 0.3250 0.4623
O ×1 at 0.7747 0.3226 0.9771
O ×1 at 0.7898 0.3255 0.7865
O ×1 at 0.7771 0.3331 0.2730
O ×1 at 0.1439 0.4243 0.6235
O ×1 at 0.1516 0.4247 0.1210
O ×1 at 0.4030 0.4559 0.8780
O ×1 at 0.4044 0.4620 0.3734
O ×1 at 0.5928 0.5437 0.6234
O ×1 at 0.6017 0.5393 0.1184
O ×1 at 0.8579 0.5796 0.3726
O ×1 at 0.8546 0.5742 0.8812
O ×1 at 0.2261 0.6737 0.2166
O ×1 at 0.2274 0.6823 0.0306
O ×1 at 0.2118 0.6706 0.7204
O ×1 at 0.2083 0.6777 0.5301
O ×1 at 0.4841 0.8184 0.8728
O ×1 at 0.4741 0.8173 0.3730
O ×1 at 0.0536 0.8589 0.3700
O ×1 at 0.0587 0.8476 0.8739
O ×1 at 0.7212 0.9300 0.1235
O ×1 at 0.6884 0.9455 0.6246
Volume 140.9 Å³ per formula unit, formation energy −23.30 eV per formula unit

RbCoO2
Space group Pbca (No. 61), 64 atoms in the conventional cell
Cell: a = 5.606 Å, b = 11.263 Å, c = 16.291 Å
Rb ×8 at 0.3092 0.2382 0.1857
Rb ×8 at 0.2550 0.4834 0.0631
Co ×8 at 0.2084 0.7396 0.4364
Co ×8 at 0.2562 0.4942 0.3118
O ×8 at 0.1731 0.4037 0.8966
O ×8 at 0.8086 0.1589 0.6517
O ×8 at 0.9461 0.9790 0.7789
O ×8 at 0.4122 0.7108 0.0184
Volume 64.3 Å³ per formula unit, formation energy −5.65 eV per formula unit

Mg7Si4
Space group P1 (No. 1), 22 atoms in the conventional cell
Cell: a = 5.451 Å, b = 6.216 Å, c = 13.451 Å, α = 77.22 °, β = 84.58 °, γ = 89.83 °
Mg ×1 at 0.1052 0.8409 0.2189
Mg ×1 at 0.0891 0.3295 0.2561
Mg ×1 at 0.5478 0.5345 0.3679
Mg ×1 at 0.5676 0.0379 0.3338
Mg ×1 at 0.9428 0.4210 0.0301
Mg ×1 at 0.7035 0.4005 0.5879
Mg ×1 at 0.2934 0.5140 0.8246
Mg ×1 at 0.7056 0.9026 0.5693
Mg ×1 at 0.4259 0.1750 0.0483
Mg ×1 at 0.4087 0.6880 0.0225
Mg ×1 at 0.9396 0.9457 0.9884
Mg ×1 at 0.4618 0.0337 0.7790
Mg ×1 at 0.2207 0.6480 0.5809
Mg ×1 at 0.2306 0.1778 0.5330
Si ×1 at 0.7378 0.3052 0.8653
Si ×1 at 0.6269 0.8132 0.1737
Si ×1 at 0.6015 0.4140 0.1840
Si ×1 at 0.0271 0.8693 0.7239
Si ×1 at 0.7490 0.6882 0.8626
Si ×1 at 0.0317 0.5542 0.4126
Si ×1 at 0.0503 0.9481 0.4049
Si ×1 at 0.0334 0.2548 0.7287
Volume 221.2 Å³ per formula unit, formation energy 0.24 eV per formula unit

Li2Fe3O6
Space group F222 (No. 22), 88 atoms in the conventional cell
Cell: a = 5.618 Å, b = 8.816 Å, c = 16.750 Å
Li ×8 at 0.5000 0.5000 0.6699
Li ×8 at 0.2500 0.2500 0.4199
Fe ×8 at 0.5000 0.0000 0.6647
Fe ×4 at 0.2500 0.7500 0.7500
Fe ×8 at 0.7500 0.2500 0.4111
Fe ×4 at 0.5000 0.5000 0.5000
O ×16 at 0.5091 0.2233 0.6628
O ×8 at 0.2500 0.9718 0.7500
O ×16 at 0.7619 0.0233 0.4158
O ×8 at 0.5000 0.2906 0.5000
Volume 103.7 Å³ per formula unit, formation energy −19.28 eV per formula unit